Crystal structures of LiMg6LaO8 (computed, ±7 meV/atom)

1) P4mm, 177.0 Å³ per formula unit, energy above the lowest 0 meV/atom; a = 4.155 Å, c = 10.254 Å
   Li: 5 O at 1.95–2.10 Å
   La: 6 O at 2.26–3.11 Å
   Mg: 5 to 6 O at 1.97–2.53 Å
   O: 0 to 2 Li at 1.95–2.10 Å, 1 to 6 Mg at 1.97–2.53 Å, 0 to 2 La at 2.26–3.11 Å

2) P4/mmm, 172.9 Å³ per formula unit, energy above the lowest 144 meV/atom; a = 4.436 Å, c = 8.787 Å
   Li: 6 O at 2.05–2.22 Å
   La: 6 O at 2.22–2.35 Å
   Mg: 6 O at 1.94–2.46 Å
   O: 0 to 2 Li at 2.05–2.22 Å, 4 to 6 Mg at 1.94–2.46 Å, 0 to 2 La at 2.22–2.35 Å

* * *

Crystal structures of LiMg6MnO8

a) P4/mmm, 144.2 Å³ per formula unit, energy above the lowest 4 meV/atom
   Li: 6 O at 2.08–2.14 Å
   Mg: 6 O at 2.04–2.19 Å
   Mn: 6 O at 1.99–2.08 Å
   O: 0 to 2 Mn at 1.99–2.08 Å, 2 to 6 Mg at 2.04–2.19 Å, 0 to 2 Li at 2.08–2.14 Å

b) P4/mmm, 145.9 Å³ per formula unit, energy above the lowest 0 meV/atom
   Li: 6 O at 2.09–2.28 Å
   Mg: 6 O at 1.99–2.18 Å
   Mn: 6 O at 1.90–2.09 Å
   O: 0 to 2 Mn at 1.90–2.09 Å, 4 to 6 Mg at 1.99–2.18 Å, 0 to 2 Li at 2.09–2.28 Å

* * *

Crystal structures of LiMg6Mo (±5 kJ/mol)

a) Cmmm, 159.9 Å³ per formula unit, relative energy 0.0 kJ/mol; a = 8.579 Å, b = 8.601 Å, c = 4.333 Å
   Li (0.500, 0.500, 0.500): 12 Mg at 3.04–3.14 Å
   Mg (0.750, 0.750, 0.500): 2 Li at 3.04 Å, 2 Mo at 3.04 Å, 8 Mg at 3.05 Å
   Mg (0.763, 0.500, 0.000): 8 Mg at 2.88–3.20 Å, 2 Mo at 2.97 Å, 2 Li at 3.13 Å
   Mg (0.500, 0.236, 0.000): 8 Mg at 2.88–3.20 Å, 2 Mo at 2.97 Å, 2 Li at 3.14 Å
   Mo (0.500, 0.000, 0.500): 12 Mg at 2.97–3.04 Å
b) P4/mmm, 159.9 Å³ per formula unit, relative energy 0.0 kJ/mol; a = 6.073 Å, c = 4.335 Å
   Li (0.000, 0.000, 0.000): 12 Mg at 3.04–3.13 Å
   Mg (0.000, 0.500, 0.000): 2 Mo at 3.04 Å, 2 Li at 3.04 Å, 8 Mg at 3.05 Å
   Mg (0.263, 0.263, 0.500): 8 Mg at 2.87–3.20 Å, 2 Mo at 2.97 Å, 2 Li at 3.13 Å
   Mo (0.500, 0.500, 0.000): 12 Mg at 2.97–3.04 Å
c) P-6m2, 159.2 Å³ per formula unit, relative energy 5.8 kJ/mol; a = 6.117 Å, c = 4.914 Å
   Li (0.000, 0.000, 0.500): 12 Mg at 3.02–3.06 Å
   Mg (0.510, 0.490, 0.500): 8 Mg at 2.87–3.25 Å, 2 Mo at 2.96 Å, 2 Li at 3.06 Å
   Mg (0.166, 0.834, 0.000): 2 Li at 3.02 Å, 8 Mg at 3.05 Å, 2 Mo at 3.06 Å
   Mo (0.667, 0.333, 0.000): 12 Mg at 2.96–3.06 Å